Crystal structures of Yb2TiO5 (computed, machine-learned potential, ±5 kJ/mol)

1) Cmcm, 111.4 Å³ per formula unit, energy above the lowest 3.8 kJ/mol; a = 4.011 Å, b = 10.792 Å, c = 10.289 Å
   Yb (0.500, 0.357, 0.930): 6 O at 2.14–2.33 Å
   Ti (0.500, 0.329, 0.250): 6 O at 1.85–2.09 Å
   O (0.500, 0.449, 0.378): 1 Ti at 1.85 Å, 2 Yb at 2.16–2.22 Å
   O (0.000, 0.291, 0.909): 1 Ti at 2.09 Å, 3 Yb at 2.14–2.30 Å
   O (0.500, 0.225, 0.750): 2 Ti at 2.09 Å, 2 Yb at 2.33 Å

2) Cc, 101.5 Å³ per formula unit, energy above the lowest 0.0 kJ/mol; a = 11.472 Å, b = 5.221 Å, c = 7.462 Å, β = 114.7 °
   Yb (0.640, 0.001, 0.753): 6 O at 2.13–2.47 Å
   Yb (0.863, 0.493, 0.747): 6 O at 2.13–2.45 Å
   Ti (0.999, 0.013, 0.518): 6 O at 1.88–2.27 Å
   O (0.572, 0.179, 0.957): 1 Ti at 1.95 Å, 3 Yb at 2.19–2.45 Å
   O (0.670, 0.358, 0.640): 1 Ti at 1.96 Å, 2 Yb at 2.13 Å
   O (0.830, 0.855, 0.854): 1 Ti at 1.94 Å, 2 Yb at 2.13–2.15 Å
   O (0.928, 0.684, 0.542): 1 Ti at 1.94 Å, 3 Yb at 2.20–2.47 Å
   O (0.502, 0.675, 0.745): 2 Ti at 1.88–2.27 Å, 2 Yb at 2.30 Å

3) C2/c, 100.5 Å³ per formula unit, energy above the lowest 1.2 kJ/mol; a = 11.490 Å, b = 5.193 Å, c = 7.387 Å, β = 114.2 °
   Yb (0.639, 0.990, 0.757): 6 O at 2.13–2.51 Å
   Ti (0.000, 0.000, 0.500): 6 O at 1.93–2.04 Å
   O (0.573, 0.182, 0.959): 1 Ti at 1.93 Å, 3 Yb at 2.17–2.51 Å
   O (0.670, 0.351, 0.641): 1 Ti at 1.95 Å, 2 Yb at 2.13–2.15 Å
   O (0.500, 0.668, 0.750): 2 Ti at 2.04 Å, 2 Yb at 2.30 Å